Crystal structures (calculated, machine-learned potential, ±0.05 eV/atom)

### V2O5
Space group P1 (No. 1), 105 atoms in the conventional cell
Cell: a = 10.827 Å, b = 11.211 Å, c = 12.921 Å, α = 92.24 °, β = 90.29 °, γ = 91.88 °
V: neighbours 4 to 6 O at 1.57–2.67 Å, 0 to 1 V at 2.71–2.83 Å
O: neighbours 1 to 3 V at 1.57–2.67 Å, 0 to 1 O at 1.45–1.48 Å
Volume 104.4 Å³ per formula unit, formation energy -2.157 eV/atom

### NdCl2
Space group Pnma (No. 62), 12 atoms in the conventional cell
Cell: a = 7.529 Å, b = 4.518 Å, c = 9.003 Å
Nd ×4 at 0.2513 0.7500 0.1169; neighbours 9 Cl at 2.92–3.42 Å
Cl ×4 at 0.3572 0.7500 0.4292; neighbours 4 Nd at 2.92–3.00 Å
Cl ×4 at 0.4738 0.7500 0.8314; neighbours 5 Nd at 3.07–3.42 Å
Volume 76.6 Å³ per formula unit, formation energy -2.446 eV/atom

### EuInO3
Space group Amm2 (No. 38), 10 atoms in the conventional cell
Cell: a = 3.656 Å, b = 4.193 Å, c = 10.891 Å
Eu ×2 at 0.0000 0.0000 0.3427; neighbours 6 O at 2.29–2.37 Å
In ×2 at 0.5000 0.5000 0.5316; neighbours 5 O at 2.02–2.17 Å
O ×2 at 0.0000 0.5000 0.4291; neighbours 2 In at 2.14 Å, 2 Eu at 2.30 Å
O ×2 at 0.5000 0.5000 0.7168; neighbours 1 In at 2.02 Å, 2 Eu at 2.29 Å
O ×2 at 0.5000 0.0000 0.4806; neighbours 2 In at 2.17 Å, 2 Eu at 2.37 Å
Volume 83.5 Å³ per formula unit, formation energy -2.567 eV/atom

### Rb2InAuI6
Space group Fm-3m (No. 225), 40 atoms in the conventional cell
Cell: a = 11.605 Å
Rb ×8 at 0.7500 0.7500 0.7500; neighbours 12 I at 4.10 Å
In ×4 at 0.5000 0.0000 0.5000; neighbours 6 I at 2.91 Å
Au ×4 at 0.0000 0.0000 0.5000; neighbours 6 I at 2.90 Å
I ×24 at 0.7505 0.0000 0.5000; neighbours 1 Au at 2.90 Å, 1 In at 2.91 Å, 4 Rb at 4.10 Å
Volume 390.7 Å³ per formula unit, formation energy -0.840 eV/atom

### La15FeGe9
Space group P6_3mc (No. 186), 50 atoms in the conventional cell
Cell: a = 15.474 Å, c = 7.011 Å
La ×12 at 0.9773 0.3214 0.9990; neighbours 6 Ge at 3.16–3.34 Å, 9 La at 3.56–4.62 Å
La ×6 at 0.5841 0.4159 0.7408; neighbours 1 Fe at 2.74 Å, 5 Ge at 3.15–3.90 Å, 10 La at 3.71–4.40 Å
La ×6 at 0.7493 0.2507 0.2833; neighbours 1 Fe at 2.73 Å, 4 Ge at 3.13–3.29 Å, 10 La at 3.71–4.40 Å
La ×6 at 0.9193 0.0807 0.7169; neighbours 4 Ge at 3.11–3.36 Å, 10 La at 3.75–4.12 Å
Fe ×2 at 0.6667 0.3333 0.5109; neighbours 6 La at 2.73 Å
Ge ×6 at 0.8686 0.1314 0.2794; neighbours 8 La at 3.11–3.36 Å
Ge ×6 at 0.5335 0.4665 0.2626; neighbours 9 La at 3.13–3.90 Å
Ge ×6 at 0.8022 0.1978 0.7071; neighbours 8 La at 3.14–3.34 Å
Volume 726.9 Å³ per formula unit, formation energy -0.673 eV/atom

### Li6Sn2B4SO16
Space group Fd-3 (No. 203), 232 atoms in the conventional cell, origin choice 2
Cell: a = 13.293 Å
Li ×48 at 0.8750 0.8750 0.5916; neighbours 6 O at 2.08–2.36 Å
Sn ×16 at 0.2500 0.0000 0.2500; neighbours 6 O at 2.05 Å
B ×32 at 0.2781 0.7781 0.2781; neighbours 3 O at 1.37 Å
S ×8 at 0.1250 0.6250 0.1250; neighbours 4 O at 1.48 Å
O ×32 at 0.0608 0.5608 0.0608; neighbours 1 S at 1.48 Å, 3 Li at 2.36 Å
O ×96 at 0.2735 0.8537 0.2084; neighbours 1 B at 1.37 Å, 1 Sn at 2.05 Å, 2 Li at 2.08–2.27 Å
Volume 293.6 Å³ per formula unit, formation energy -2.338 eV/atom

### MgMnP2O7
Space group P-1 (No. 2), 22 atoms in the conventional cell
Cell: a = 5.299 Å, b = 6.488 Å, c = 7.391 Å, α = 80.31 °, β = 84.60 °, γ = 72.50 °
Mg ×2 at 0.3267 0.6532 0.6456; neighbours 6 O at 2.03–2.12 Å
Mn ×2 at 0.2988 0.1579 0.1561; neighbours 6 O at 2.10–2.53 Å
P ×2 at 0.2085 0.6851 0.0831; neighbours 4 O at 1.51–1.58 Å
P ×2 at 0.2215 0.1891 0.6107; neighbours 4 O at 1.51–1.59 Å
O ×2 at 0.1047 0.6819 0.8985; neighbours 1 P at 1.52 Å, 1 Mg at 2.12 Å, 1 Mn at 2.12 Å
O ×2 at 0.3588 0.8527 0.0713; neighbours 1 P at 1.52 Å, 2 Mn at 2.10–2.35 Å
O ×2 at 0.3625 0.4621 0.1753; neighbours 1 P at 1.51 Å, 1 Mg at 2.09 Å, 1 Mn at 2.13 Å
O ×2 at 0.6102 0.6542 0.4232; neighbours 1 P at 1.52 Å, 2 Mg at 2.06–2.12 Å
O ×2 at 0.0396 0.2196 0.4572; neighbours 1 P at 1.51 Å, 1 Mg at 2.03 Å, 1 Mn at 2.53 Å
O ×2 at 0.0569 0.2413 0.7975; neighbours 2 P at 1.58 Å
O ×2 at 0.6176 0.0475 0.3363; neighbours 1 P at 1.52 Å, 1 Mg at 2.08 Å, 1 Mn at 2.12 Å
Volume 119.3 Å³ per formula unit, formation energy -2.723 eV/atom

### Cu2IBr
Space group R-3m (No. 166), 12 atoms in the conventional cell
Cell: a = 3.926 Å, c = 19.054 Å
Cu ×6 at 0.6667 0.3333 0.0867; neighbours 3 Br at 2.73 Å, 3 I at 2.80 Å
I ×3 at 0.6667 0.3333 0.3333; neighbours 6 Cu at 2.80 Å
Br ×3 at 0.3333 0.6667 0.1667; neighbours 6 Cu at 2.73 Å
Volume 84.8 Å³ per formula unit, formation energy -0.268 eV/atom